## BaSrDySbO6 polymorphs (computed, ±1.5 kcal/mol)

1) P-1, 144.0 Å³ per formula unit, energy above the lowest 0.0 kcal/mol; a = 5.886 Å, b = 5.891 Å, c = 8.308 Å, α = 89.9 °, β = 89.8 °, γ = 89.7 °
   Ba: 12 O at 2.76–3.38 Å
   Sr: 12 O at 2.60–3.29 Å
   Dy: 6 O at 2.21–2.24 Å
   Sb: 6 O at 1.98 Å
   O: 1 Sb at 1.98 Å, 1 Dy at 2.21–2.24 Å, 2 Sr at 2.60–3.29 Å, 2 Ba at 2.76–3.38 Å

2) F-43m, 145.3 Å³ per formula unit, energy above the lowest 3.6 kcal/mol; a = 8.345 Å
   Ba: 12 O at 2.95 Å
   Sr: 12 O at 2.95 Å
   Dy: 6 O at 2.20 Å
   Sb: 6 O at 1.97 Å
   O: 1 Sb at 1.97 Å, 1 Dy at 2.20 Å, 2 Sr at 2.95 Å, 2 Ba at 2.95 Å

3) P222, 144.2 Å³ per formula unit, energy above the lowest 0.2 kcal/mol; a = 8.310 Å, b = 8.320 Å, c = 8.344 Å
   Ba: 12 O at 2.73–3.29 Å
   Sr: 12 O at 2.60–3.29 Å
   Dy: 6 O at 2.20–2.25 Å
   Sb: 6 O at 1.97–1.99 Å
   O: 1 Sb at 1.97–1.99 Å, 1 Dy at 2.20–2.25 Å, 1 to 3 Sr at 2.60–3.29 Å, 1 to 3 Ba at 2.73–3.29 Å

* * *

## BaSrEuBiO6 polymorphs (±6 kJ/mol)

A) P-1, 154.7 Å³ per formula unit, relative energy 0.0 kJ/mol
   Ba: 11 O at 2.68–3.60 Å
   Sr: 8 O at 2.55–3.11 Å
   Eu: 6 O at 2.25–2.29 Å
   Bi: 6 O at 2.08–2.10 Å
   O: 1 Bi at 2.08–2.10 Å, 1 Eu at 2.25–2.29 Å, 1 to 2 Ba at 2.68–3.60 Å, 1 to 2 Sr at 2.55–3.11 Å
B) F-43m, 157.7 Å³ per formula unit, relative energy 49.5 kJ/mol
   Ba: 12 O at 3.03 Å
   Sr: 12 O at 3.03 Å
   Eu: 6 O at 2.23 Å
   Bi: 6 O at 2.06 Å
   O: 1 Bi at 2.06 Å, 1 Eu at 2.23 Å, 2 Sr at 3.03 Å, 2 Ba at 3.03 Å
C) P222, 155.1 Å³ per formula unit, relative energy 6.4 kJ/mol
   Ba: 12 O at 2.71–3.50 Å
   Sr: 8 to 12 O at 2.52–3.32 Å
   Eu: 6 O at 2.24–2.28 Å
   Bi: 6 O at 2.07–2.09 Å
   O: 1 Bi at 2.07–2.09 Å, 1 Eu at 2.24–2.28 Å, 1 to 3 Ba at 2.71–3.50 Å, 1 to 2 Sr at 2.52–3.32 Å

* * *

## BaSrEuSbO6 polymorphs (±7 meV/atom)

1) P222, 147.3 Å³ per formula unit, relative energy 2 meV/atom
   Ba: 12 O at 2.72–3.35 Å
   Sr: 12 O at 2.58–3.36 Å
   Eu: 6 O at 2.24–2.29 Å
   Sb: 6 O at 1.97–1.99 Å
   O: 1 Sb at 1.97–1.99 Å, 1 Eu at 2.24–2.29 Å, 1 to 3 Ba at 2.72–3.35 Å, 1 to 3 Sr at 2.58–3.36 Å

2) F-43m, 148.7 Å³ per formula unit, relative energy 23 meV/atom
   Ba: 12 O at 2.98 Å
   Sr: 12 O at 2.98 Å
   Eu: 6 O at 2.24 Å
   Sb: 6 O at 1.97 Å
   O: 1 Sb at 1.97 Å, 1 Eu at 2.24 Å, 2 Sr at 2.98 Å, 2 Ba at 2.98 Å

3) P-1, 147.0 Å³ per formula unit, relative energy 0 meV/atom
   Ba: 12 O at 2.72–3.46 Å
   Sr: 12 O at 2.58–3.36 Å
   Eu: 6 O at 2.25–2.28 Å
   Sb: 6 O at 1.98 Å
   O: 1 Sb at 1.98 Å, 1 Eu at 2.25–2.28 Å, 2 Sr at 2.58–3.36 Å, 2 Ba at 2.72–3.46 Å

* * *

## BaSrEuWO6 polymorphs (±6 kJ/mol)

1) P-4n2, 149.5 Å³ per formula unit, energy above the lowest 14.8 kJ/mol; a = 5.889 Å, c = 8.620 Å
   Ba: 12 O at 2.75–3.33 Å
   Sr: 8 O at 2.59–2.95 Å
   Eu: 6 O at 2.37–2.38 Å
   W: 6 O at 1.92–1.94 Å
   O: 1 W at 1.92–1.94 Å, 1 Eu at 2.37–2.38 Å, 1 to 2 Sr at 2.59–2.95 Å, 2 Ba at 2.75–3.33 Å
2) P42_12, 150.7 Å³ per formula unit, energy above the lowest 24.5 kJ/mol; a = 5.906 Å, c = 8.639 Å
   Ba: 12 O at 2.72–3.47 Å
   Sr: 6 O at 2.35–2.42 Å
   Eu: 8 O at 2.60–2.96 Å
   W: 6 O at 1.91–1.96 Å
   O: 1 W at 1.91–1.96 Å, 1 Sr at 2.35–2.42 Å, 0 to 4 Ba at 2.72–3.47 Å, 0 to 4 Eu at 2.60–2.96 Å
3) P2/c, 151.2 Å³ per formula unit, energy above the lowest 0.6 kJ/mol; a = 8.425 Å, b = 8.466 Å, c = 11.902 Å, β = 134.6 °
   Ba: 10 to 12 O at 2.65–3.61 Å
   Sr: 6 O at 2.41–2.46 Å
   Eu: 8 O at 2.46–3.30 Å
   W: 6 O at 1.91–1.95 Å
   O: 1 W at 1.91–1.95 Å, 1 Sr at 2.41–2.46 Å, 1 to 2 Eu at 2.46–3.30 Å, 1 to 2 Ba at 2.65–3.61 Å
4) F-43m, 147.9 Å³ per formula unit, energy above the lowest 38.1 kJ/mol; a = 8.395 Å
   Ba: 12 O at 2.97 Å
   Sr: 12 O at 2.97 Å
   Eu: 6 O at 2.25 Å
   W: 6 O at 1.95 Å
   O: 1 W at 1.95 Å, 1 Eu at 2.25 Å, 2 Ba at 2.97 Å, 2 Sr at 2.97 Å
5) F-43m, 153.8 Å³ per formula unit, energy above the lowest 77.1 kJ/mol; a = 8.506 Å
   Ba: 12 O at 3.01 Å
   Sr: 6 O at 2.34 Å
   Eu: 12 O at 3.01 Å
   W: 6 O at 1.91 Å
   O: 1 W at 1.91 Å, 1 Sr at 2.34 Å, 2 Eu at 3.01 Å, 2 Ba at 3.01 Å
6) P-1, 150.3 Å³ per formula unit, energy above the lowest 0.0 kJ/mol; a = 5.939 Å, b = 6.005 Å, c = 8.428 Å, α = 89.3 °, β = 89.2 °, γ = 89.9 °
   Ba: 11 O at 2.64–3.58 Å
   Sr: 8 O at 2.52–3.16 Å
   Eu: 6 O at 2.39–2.44 Å
   W: 6 O at 1.92–1.94 Å
   O: 1 W at 1.92–1.94 Å, 1 Eu at 2.39–2.44 Å, 1 to 2 Ba at 2.64–3.58 Å, 1 to 2 Sr at 2.52–3.16 Å